Relaxed crystal structures (calculated, ±5 kJ/mol per atom)

### Ti20H2N17
Space group C2/m (No. 12), 78 atoms in the conventional cell
Cell: a = 15.512 Å, b = 2.987 Å, c = 16.817 Å, β = 105.78 °
Ti ×4 at 0.8004 0.5000 0.5764; neighbours 6 N at 2.09–2.12 Å
Ti ×4 at 0.3956 0.5000 0.4737; neighbours 4 N at 2.07–2.09 Å
Ti ×4 at 0.9992 0.5000 0.3719; neighbours 5 N at 2.06–2.11 Å
Ti ×4 at 0.0999 0.0000 0.2784; neighbours 5 N at 2.07–2.11 Å, 1 H at 2.16 Å
Ti ×4 at 0.2031 0.5000 0.1758; neighbours 4 N at 2.08–2.10 Å, 2 H at 2.14 Å
Ti ×4 at 0.9960 0.5000 0.1236; neighbours 4 N at 2.07–2.10 Å, 2 H at 2.16 Å
Ti ×4 at 0.0991 0.0000 0.0237; neighbours 5 N at 2.08–2.12 Å, 1 H at 2.12 Å
Ti ×4 at 0.7996 0.5000 0.0737; neighbours 6 N at 2.09–2.11 Å
Ti ×4 at 0.1004 0.0000 0.7733; neighbours 6 N at 2.09–2.14 Å
Ti ×4 at 0.7003 0.0000 0.6751; neighbours 6 N at 2.11 Å
H ×4 at 0.1005 0.0000 0.1503; neighbours 6 Ti at 2.12–2.16 Å
N ×4 at 0.1002 0.0000 0.9003; neighbours 6 Ti at 2.07–2.14 Å
N ×4 at 0.7001 0.0000 0.8005; neighbours 6 Ti at 2.08–2.11 Å
N ×4 at 0.8005 0.5000 0.7008; neighbours 6 Ti at 2.09–2.11 Å
N ×4 at 0.9010 0.0000 0.5991; neighbours 6 Ti at 2.07–2.12 Å
N ×4 at 0.4000 0.5000 0.3512; neighbours 6 Ti at 2.08–2.11 Å
N ×4 at 0.9998 0.5000 0.2496; neighbours 6 Ti at 2.06–2.11 Å
N ×4 at 0.1998 0.5000 0.0503; neighbours 6 Ti at 2.09–2.12 Å
N ×2 at 0.0000 0.5000 0.0000; neighbours 6 Ti at 2.10 Å
N ×4 at 0.7001 0.0000 0.5496; neighbours 6 Ti at 2.07–2.12 Å
Volume 375.0 Å³ per formula unit, formation energy -6153 kJ/mol

---

### ZnH8N10
Space group P-1 (No. 2), 19 atoms in the conventional cell
Cell: a = 4.097 Å, b = 6.216 Å, c = 7.050 Å, α = 68.22 °, β = 89.68 °, γ = 89.58 °
Zn ×1 at 0.5000 0.5000 0.5000; neighbours 6 N at 2.17 Å
H ×2 at 0.9558 0.1571 0.6038; neighbours 1 N at 1.02 Å
H ×2 at 0.7545 0.1426 0.8110; neighbours 1 N at 1.02 Å
H ×2 at 0.9571 0.5098 0.2244; neighbours 1 N at 1.02 Å
H ×2 at 0.7557 0.7570 0.1329; neighbours 1 N at 1.02 Å
N ×2 at 0.3393 0.2568 0.3654; neighbours 1 N at 1.19 Å, 1 Zn at 2.17 Å
N ×2 at 0.4894 0.2158 0.2381; neighbours 2 N at 1.17–1.19 Å
N ×2 at 0.6319 0.1720 0.1128; neighbours 1 N at 1.17 Å
N ×2 at 0.8637 0.2527 0.6818; neighbours 2 H at 1.02 Å, 1 N at 1.44 Å, 1 Zn at 2.18 Å
N ×2 at 0.8620 0.6415 0.2608; neighbours 2 H at 1.02 Å, 1 N at 1.44 Å, 1 Zn at 2.17 Å
Volume 166.7 Å³ per formula unit, formation energy 225 kJ/mol

---

### ZnH30N16
Space group P2_1/c (No. 14), 94 atoms in the conventional cell
Cell: a = 8.958 Å, b = 9.763 Å, c = 11.573 Å, β = 126.35 °
Zn ×2 at 0.5000 0.0000 0.5000; neighbours 6 N at 2.18–2.21 Å
H ×4 at 0.1642 0.1199 0.4039; neighbours 1 N at 1.02 Å
H ×4 at 0.1341 0.9579 0.3651; neighbours 1 N at 1.02 Å
H ×4 at 0.2180 0.0079 0.5288; neighbours 1 N at 1.02 Å
H ×4 at 0.5622 0.7250 0.5528; neighbours 1 N at 1.02 Å
H ×4 at 0.3762 0.7590 0.5423; neighbours 1 N at 1.02 Å
H ×4 at 0.5820 0.7931 0.6913; neighbours 1 N at 1.02 Å
H ×4 at 0.5387 0.1793 0.6917; neighbours 1 N at 1.02 Å
H ×4 at 0.6134 0.0322 0.7767; neighbours 1 N at 1.02 Å
H ×4 at 0.7494 0.1258 0.7594; neighbours 1 N at 1.02 Å
H ×4 at 0.1972 0.0306 0.7585; neighbours 1 N at 1.02 Å
H ×4 at 0.1660 0.8758 0.6982; neighbours 1 N at 1.02 Å
H ×4 at 0.3743 0.9394 0.7973; neighbours 1 N at 1.02 Å
H ×4 at 0.0404 0.7157 0.4822; neighbours 1 N at 1.01 Å
H ×4 at 0.0205 0.7389 0.3336; neighbours 1 N at 1.02 Å
H ×4 at 0.0771 0.5895 0.4106; neighbours 1 N at 1.02 Å
N ×4 at 0.3423 0.3572 0.5898; neighbours 1 N at 1.18 Å
N ×4 at 0.1988 0.3519 0.4760; neighbours 2 N at 1.18 Å
N ×4 at 0.0550 0.3451 0.3610; neighbours 1 N at 1.18 Å
N ×4 at 0.2212 0.0261 0.4431; neighbours 3 H at 1.02 Å, 1 Zn at 2.19 Å
N ×4 at 0.5062 0.7943 0.5825; neighbours 3 H at 1.02 Å, 1 Zn at 2.21 Å
N ×4 at 0.6155 0.0951 0.7075; neighbours 3 H at 1.02 Å, 1 Zn at 2.18 Å
N ×4 at 0.2401 0.9625 0.7175; neighbours 3 H at 1.02 Å
N ×4 at 0.0973 0.6917 0.4308; neighbours 3 H at 1.01 Å
Volume 407.6 Å³ per formula unit, formation energy -944 kJ/mol

---

### NaNb2H7O9
Space group P2_1/c (No. 14), 76 atoms in the conventional cell
Cell: a = 10.027 Å, b = 6.402 Å, c = 12.611 Å, β = 99.87 °
Na ×4 at 0.5322 0.7458 0.8387; neighbours 5 O at 2.32–2.40 Å
Nb ×4 at 0.1657 0.7730 0.9050; neighbours 6 O at 1.75–2.37 Å
Nb ×4 at 0.9989 0.6870 0.1075; neighbours 6 O at 1.82–2.24 Å
H ×4 at 0.1257 0.2885 0.1106; neighbours 1 O at 0.98 Å
H ×4 at 0.7713 0.0094 0.8613; neighbours 1 O at 0.98 Å
H ×4 at 0.7746 0.9118 0.7497; neighbours 1 O at 0.98 Å
H ×4 at 0.6282 0.8966 0.0543; neighbours 1 O at 0.98 Å
H ×4 at 0.6894 0.6749 0.0562; neighbours 1 O at 0.98 Å
H ×4 at 0.3436 0.8403 0.6339; neighbours 1 O at 0.97 Å
H ×4 at 0.4895 0.8289 0.6092; neighbours 1 O at 0.98 Å
O ×4 at 0.1743 0.7508 0.0605; neighbours 2 Nb at 1.95–1.99 Å
O ×4 at 0.8305 0.5299 0.1177; neighbours 2 Nb at 1.96–1.99 Å
O ×4 at 0.0720 0.6964 0.2495; neighbours 2 Nb at 1.82–2.03 Å
O ×4 at 0.9153 0.9399 0.0845; neighbours 2 Nb at 1.82–2.02 Å
O ×4 at 0.3322 0.8433 0.8950; neighbours 1 Nb at 1.75 Å, 1 Na at 2.32 Å
O ×4 at 0.0469 0.3614 0.0707; neighbours 1 H at 0.98 Å, 3 Nb at 2.21–2.37 Å
O ×4 at 0.7466 0.8835 0.8187; neighbours 2 H at 0.98 Å, 1 Na at 2.38 Å
O ×4 at 0.6076 0.7547 0.0283; neighbours 2 H at 0.98 Å, 1 Na at 2.38 Å
O ×4 at 0.4370 0.8761 0.6635; neighbours 2 H at 0.97 Å, 2 Na at 2.39 Å
Volume 199.4 Å³ per formula unit, formation energy -3418 kJ/mol

---

### Na5NiHO4
Space group Pnma (No. 62), 88 atoms in the conventional cell
Cell: a = 9.668 Å, b = 10.056 Å, c = 11.638 Å
Na ×8 at 0.9892 0.5920 0.7146; neighbours 4 O at 2.24–2.50 Å
Na ×8 at 0.0692 0.0661 0.9089; neighbours 4 O at 2.29–2.35 Å
Na ×4 at 0.0822 0.7500 0.9464; neighbours 5 O at 2.36–2.51 Å
Na ×4 at 0.1129 0.2500 0.4815; neighbours 5 O at 2.36–2.50 Å
Na ×8 at 0.1362 0.5621 0.4918; neighbours 5 O at 2.31–2.84 Å
Na ×8 at 0.2192 0.5806 0.1847; neighbours 4 O at 2.27–2.72 Å
Ni ×4 at 0.0099 0.2500 0.7050; neighbours 3 O at 1.84 Å
Ni ×4 at 0.2049 0.2500 0.1165; neighbours 3 O at 1.84 Å
H ×8 at 0.2399 0.6323 0.7989; neighbours 1 O at 0.97 Å
O ×4 at 0.0624 0.7500 0.1482; neighbours 1 Ni at 1.85 Å, 5 Na at 2.32–2.36 Å
O ×8 at 0.0569 0.4035 0.6280; neighbours 1 Ni at 1.84 Å, 5 Na at 2.24–2.38 Å
O ×8 at 0.1040 0.4045 0.1017; neighbours 1 Ni at 1.84 Å, 6 Na at 2.29–2.84 Å
O ×4 at 0.1047 0.7500 0.6158; neighbours 1 Ni at 1.84 Å, 5 Na at 2.26–2.40 Å
O ×8 at 0.2490 0.0826 0.3693; neighbours 1 H at 0.97 Å, 6 Na at 2.31–2.72 Å
Volume 141.4 Å³ per formula unit, formation energy -1524 kJ/mol

---

### NaNiHP2O7
Space group P-1 (No. 2), 24 atoms in the conventional cell
Cell: a = 6.421 Å, b = 6.487 Å, c = 6.554 Å, α = 66.96 °, β = 83.94 °, γ = 87.57 °
Na ×2 at 0.1597 0.3128 0.7388; neighbours 7 O at 2.34–2.97 Å
Ni ×2 at 0.3570 0.7128 0.8901; neighbours 6 O at 2.02–2.15 Å
P ×2 at 0.6187 0.1630 0.6335; neighbours 4 O at 1.50–1.58 Å
P ×2 at 0.8617 0.7399 0.7798; neighbours 4 O at 1.50–1.60 Å
H ×2 at 0.7801 0.4227 0.7002; neighbours 1 O at 1.03 Å
O ×2 at 0.6700 0.6366 0.9466; neighbours 1 P at 1.54 Å, 2 Ni at 2.09 Å, 1 Na at 2.57 Å
O ×2 at 0.7943 0.9877 0.6252; neighbours 2 P at 1.58–1.60 Å
O ×2 at 0.6964 0.2766 0.7840; neighbours 1 H at 1.03 Å, 1 P at 1.57 Å, 1 Ni at 2.15 Å, 1 Na at 2.97 Å
O ×2 at 0.4181 0.0443 0.7476; neighbours 1 P at 1.50 Å, 1 Ni at 2.02 Å, 1 Na at 2.34 Å
O ×2 at 0.9119 0.6203 0.6243; neighbours 1 P at 1.51 Å, 2 Na at 2.34–2.43 Å
O ×2 at 0.0402 0.7627 0.9009; neighbours 1 P at 1.50 Å, 1 Ni at 2.04 Å, 1 Na at 2.44 Å
O ×2 at 0.6154 0.3341 0.4009; neighbours 1 P at 1.50 Å, 1 Ni at 2.04 Å, 1 Na at 2.56 Å
Volume 124.9 Å³ per formula unit, formation energy -2544 kJ/mol